Lowest-energy products of mixtures of solids, 0 K (calculated, machine-learned potential)

PaBr5 + DyBr3: no products of lower energy found
Gd2Se3 + Mg ⟶ 2 GdSe + MgSe   -10 ± 5 kcal/mol
ReS2 + Na2S: no products of lower energy found